## Relaxed crystal structures (computed, ±1.2 kcal/mol per atom)

K5SnBi3
Space group P2_1/c (No. 14), 36 atoms in the conventional cell
Cell: a = 10.023 Å, b = 8.716 Å, c = 19.021 Å, β = 121.72 °
K ×4 at 0.9998 0.6799 0.5783; neighbours 4 Bi at 3.50–3.69 Å, 8 K at 3.87–4.38 Å
K ×4 at 0.4109 0.9822 0.0761; neighbours 4 Bi at 3.54–3.75 Å, 8 K at 3.98–4.67 Å, 2 Sn at 4.02–4.06 Å
K ×4 at 0.0617 0.9964 0.7556; neighbours 5 Bi at 3.57–4.13 Å, 2 Sn at 3.81–4.13 Å, 8 K at 3.87–4.85 Å
K ×4 at 0.3156 0.1609 0.2398; neighbours 4 Bi at 3.50–3.54 Å, 7 K at 3.83–4.25 Å, 1 Sn at 4.14 Å
K ×4 at 0.7059 0.9970 0.4130; neighbours 6 Bi at 3.63–4.27 Å, 2 Sn at 3.83–3.88 Å, 8 K at 3.83–5.02 Å
Sn ×4 at 0.3379 0.8525 0.4112; neighbours 4 Bi at 2.93–3.00 Å, 7 K at 3.81–4.14 Å
Bi ×4 at 0.6504 0.8060 0.5676; neighbours 2 Sn at 3.00 Å, 8 K at 3.51–4.15 Å
Bi ×4 at 0.0712 0.7350 0.4188; neighbours 1 Sn at 2.94 Å, 8 K at 3.50–4.27 Å
Bi ×4 at 0.3518 0.7587 0.2675; neighbours 1 Sn at 2.93 Å, 7 K at 3.51–3.90 Å
Volume 353.4 Å³ per formula unit, formation energy -95 kcal/mol

---

Ag2ZnZr2F14
Space group C2/m (No. 12), 38 atoms in the conventional cell
Cell: a = 8.991 Å, b = 6.611 Å, c = 9.072 Å, β = 90.72 °
Zr ×4 at 0.3928 0.5000 0.2934; neighbours 7 F at 1.99–2.10 Å
Zn ×2 at 0.0000 0.5000 0.5000; neighbours 6 F at 2.01–2.04 Å
Ag ×4 at 0.8076 0.5000 0.1087; neighbours 6 F at 2.00–2.64 Å
F ×2 at 0.0000 0.0000 0.5000; neighbours 2 Zr at 2.10 Å
F ×8 at 0.9171 0.7025 0.3563; neighbours 1 Zn at 2.01 Å, 1 Zr at 2.06 Å
F ×4 at 0.1942 0.5000 0.3870; neighbours 1 Zr at 1.99 Å, 1 Zn at 2.04 Å
F ×4 at 0.5997 0.5000 0.2094; neighbours 1 Zr at 2.02 Å, 1 Ag at 2.09 Å
F ×8 at 0.3168 0.3187 0.1204; neighbours 1 Zr at 2.08 Å, 2 Ag at 2.11–2.64 Å
F ×2 at 0.0000 0.5000 0.0000; neighbours 2 Ag at 2.00 Å
Volume 269.6 Å³ per formula unit, formation energy -1257 kcal/mol

---

AgGa3
Space group Fm-3m (No. 225), 16 atoms in the conventional cell
Cell: a = 6.598 Å
Ga ×8 at 0.7500 0.2500 0.2500; neighbours 4 Ga at 2.86 Å, 4 Ag at 2.86 Å
Ga ×4 at 0.0000 0.0000 0.0000; neighbours 8 Ga at 2.86 Å, 6 Ag at 3.30 Å
Ag ×4 at 0.5000 0.0000 0.0000; neighbours 14 Ga at 2.86–3.30 Å
Volume 71.8 Å³ per formula unit, formation energy 9 kcal/mol

---

Li2V3P4O14
Space group P2_1/c (No. 14), 46 atoms in the conventional cell
Cell: a = 7.288 Å, b = 7.747 Å, c = 9.652 Å, β = 110.62 °
Li ×4 at 0.7962 0.5738 0.3494; neighbours 4 O at 1.90–2.40 Å
V ×2 at 0.5000 0.0000 0.0000; neighbours 6 O at 2.12–2.16 Å
V ×4 at 0.6882 0.6332 0.0195; neighbours 6 O at 2.10–2.21 Å
P ×4 at 0.6237 0.2038 0.3087; neighbours 4 O at 1.50–1.58 Å
P ×4 at 0.9047 0.9422 0.2853; neighbours 4 O at 1.51–1.61 Å
O ×4 at 0.5010 0.7058 0.3557; neighbours 1 P at 1.53 Å, 2 V at 2.10–2.12 Å, 1 Li at 2.40 Å
O ×4 at 0.5359 0.0798 0.3908; neighbours 1 P at 1.52 Å, 2 V at 2.13 Å
O ×4 at 0.6611 0.3773 0.3823; neighbours 1 P at 1.50 Å, 1 Li at 1.90 Å, 1 V at 2.12 Å
O ×4 at 0.8272 0.1276 0.3150; neighbours 2 P at 1.58–1.61 Å
O ×4 at 0.8785 0.8183 0.3979; neighbours 1 P at 1.51 Å, 1 Li at 1.99 Å, 1 V at 2.14 Å
O ×4 at 0.7784 0.8864 0.1278; neighbours 1 P at 1.54 Å, 2 V at 2.16–2.21 Å
O ×4 at 0.8861 0.4836 0.1974; neighbours 1 P at 1.51 Å, 1 Li at 1.94 Å, 1 V at 2.15 Å
Volume 255.0 Å³ per formula unit, formation energy -1346 kcal/mol

---

MgNb3SiO10
Space group P1 (No. 1), 15 atoms in the conventional cell
Cell: a = 5.280 Å, b = 5.489 Å, c = 7.309 Å, α = 72.72 °, β = 68.97 °, γ = 89.42 °
Mg ×1 at 0.2519 0.6493 0.9400; neighbours 6 O at 1.98–2.25 Å
Nb ×1 at 0.4005 0.2933 0.6949; neighbours 6 O at 1.89–2.21 Å
Nb ×1 at 0.8780 0.7922 0.7056; neighbours 6 O at 1.84–2.15 Å
Nb ×1 at 0.2228 0.1555 0.2762; neighbours 5 O at 1.85–2.08 Å
Si ×1 at 0.6003 0.6743 0.2157; neighbours 4 O at 1.60–1.64 Å
O ×1 at 0.6486 0.4659 0.4034; neighbours 1 Si at 1.60 Å, 1 Nb at 1.99 Å
O ×1 at 0.3439 0.5404 0.1899; neighbours 1 Si at 1.64 Å, 1 Mg at 1.98 Å, 1 Nb at 2.05 Å
O ×1 at 0.5199 0.9723 0.7953; neighbours 2 Nb at 1.89–2.11 Å, 1 Mg at 2.03 Å
O ×1 at 0.1483 0.1406 0.5785; neighbours 3 Nb at 2.08–2.15 Å
O ×1 at 0.6392 0.5127 0.7651; neighbours 2 Nb at 1.84–2.04 Å, 1 Mg at 2.25 Å
O ×1 at 0.1829 0.6096 0.6884; neighbours 2 Nb at 1.87–2.07 Å, 1 Mg at 2.07 Å
O ×1 at 0.8690 0.7434 0.0037; neighbours 1 Si at 1.62 Å, 1 Mg at 2.00 Å, 1 Nb at 2.10 Å
O ×1 at 0.1785 0.2465 0.0248; neighbours 2 Nb at 1.85–2.21 Å, 1 Mg at 2.11 Å
O ×1 at 0.5066 0.9511 0.2454; neighbours 1 Si at 1.64 Å, 1 Nb at 1.85 Å
O ×1 at 0.9151 0.9155 0.4173; neighbours 2 Nb at 1.86–1.95 Å
Volume 187.7 Å³ per formula unit, formation energy -972 kcal/mol

---

NaMg6Mn
Space group Amm2 (No. 38), 16 atoms in the conventional cell
Cell: a = 5.125 Å, b = 6.409 Å, c = 11.057 Å
Na ×2 at 0.0000 0.5000 0.1658; neighbours 10 Mg at 3.14–3.25 Å, 2 Mn at 3.22 Å
Mg ×4 at 0.5000 0.7530 0.0833; neighbours 2 Mn at 3.10–3.29 Å, 8 Mg at 3.14–3.24 Å, 2 Na at 3.17 Å
Mg ×2 at 0.5000 0.5000 0.8352; neighbours 10 Mg at 3.17–3.20 Å, 2 Mn at 3.21 Å
Mg ×4 at 0.0000 0.7580 0.9128; neighbours 2 Mn at 3.10 Å, 8 Mg at 3.10–3.31 Å, 2 Na at 3.14–3.25 Å
Mg ×2 at 0.0000 0.5000 0.6651; neighbours 10 Mg at 3.14–3.20 Å, 2 Na at 3.20 Å
Mn ×2 at 0.5000 0.5000 0.3419; neighbours 10 Mg at 3.10–3.29 Å, 2 Na at 3.22 Å
Volume 181.6 Å³ per formula unit, formation energy 23 kcal/mol

---

CP3N2Cl13
Space group P2_1 (No. 4), 76 atoms in the conventional cell
Cell: a = 10.007 Å, b = 11.825 Å, c = 16.325 Å, β = 99.70 °
P ×2 at 0.2278 0.4812 0.1712; neighbours 1 N at 1.58 Å, 3 Cl at 1.95–1.96 Å
P ×2 at 0.6482 0.5662 0.3033; neighbours 1 N at 1.59 Å, 3 Cl at 1.95 Å
P ×2 at 0.8064 0.1035 0.2082; neighbours 1 N at 1.57 Å, 3 Cl at 1.95 Å
P ×2 at 0.1795 0.8975 0.3310; neighbours 1 N at 1.58 Å, 3 Cl at 1.95 Å
P ×2 at 0.7839 0.9591 0.4955; neighbours 5 Cl at 2.04–2.29 Å
P ×2 at 0.7490 0.5155 0.9809; neighbours 5 Cl at 2.04–2.25 Å
C ×2 at 0.4787 0.4252 0.2270; neighbours 2 N at 1.31 Å, 1 Cl at 1.72 Å
C ×2 at 0.9625 0.9234 0.2201; neighbours 2 N at 1.31 Å, 1 Cl at 1.74 Å
N ×2 at 0.3780 0.4982 0.2178; neighbours 1 C at 1.32 Å, 1 P at 1.58 Å
N ×2 at 0.6014 0.4458 0.2665; neighbours 1 C at 1.31 Å, 1 P at 1.59 Å
N ×2 at 0.9340 0.0273 0.2388; neighbours 1 C at 1.31 Å, 1 P at 1.57 Å
N ×2 at 0.0705 0.8668 0.2526; neighbours 1 C at 1.31 Å, 1 P at 1.58 Å
Cl ×2 at 0.4553 0.2913 0.1854; neighbours 1 C at 1.72 Å
Cl ×2 at 0.2133 0.4458 0.0524; neighbours 1 P at 1.96 Å
Cl ×2 at 0.1248 0.3635 0.2180; neighbours 1 P at 1.96 Å
Cl ×2 at 0.1341 0.6243 0.1783; neighbours 1 P at 1.95 Å
Cl ×2 at 0.6088 0.6903 0.2229; neighbours 1 P at 1.96 Å
Cl ×2 at 0.5697 0.6072 0.4014; neighbours 1 P at 1.96 Å
Cl ×2 at 0.8445 0.5582 0.3379; neighbours 1 P at 1.95 Å
Cl ×2 at 0.8542 0.8467 0.1461; neighbours 1 C at 1.74 Å
Cl ×2 at 0.8017 0.1660 0.0965; neighbours 1 P at 1.96 Å
Cl ×2 at 0.6297 0.0334 0.2096; neighbours 1 P at 1.96 Å
Cl ×2 at 0.8184 0.2342 0.2820; neighbours 1 P at 1.95 Å
Cl ×2 at 0.3506 0.8271 0.3170; neighbours 1 P at 1.95 Å
Cl ×2 at 0.1240 0.8324 0.4303; neighbours 1 P at 1.96 Å
Cl ×2 at 0.2201 0.0573 0.3578; neighbours 1 P at 1.97 Å
Cl ×2 at 0.5969 0.0363 0.4348; neighbours 1 P at 2.17 Å
Cl ×2 at 0.9320 0.8364 0.5720; neighbours 1 P at 2.29 Å
Cl ×2 at 0.7794 0.8474 0.3853; neighbours 1 P at 2.23 Å
Cl ×2 at 0.7753 0.0556 0.6113; neighbours 1 P at 2.22 Å
Cl ×2 at 0.5931 0.7993 0.5967; neighbours 1 Cl at 1.99 Å
Cl ×2 at 0.9215 0.0677 0.4601; neighbours 1 P at 2.04 Å
Cl ×2 at 0.7808 0.4769 0.1143; neighbours 1 P at 2.19 Å
Cl ×2 at 0.6953 0.5330 0.8419; neighbours 1 P at 2.25 Å
Cl ×2 at 0.8988 0.6337 0.9891; neighbours 1 P at 2.04 Å
Cl ×2 at 0.5990 0.3189 0.4568; neighbours 1 Cl at 1.99 Å
Cl ×2 at 0.5837 0.6337 0.9965; neighbours 1 P at 2.21 Å
Cl ×2 at 0.8739 0.3662 0.9609; neighbours 1 P at 2.22 Å
Volume 476.0 Å³ per formula unit, formation energy -226 kcal/mol

---

LiVH8P3O13
Space group P-1 (No. 2), 52 atoms in the conventional cell
Cell: a = 6.950 Å, b = 7.435 Å, c = 9.954 Å, α = 84.82 °, β = 77.80 °, γ = 79.89 °
Li ×1 at 0.0000 0.0000 0.0000; neighbours 6 O at 2.08–2.28 Å
Li ×1 at 0.0000 0.5000 0.5000; neighbours 6 O at 1.91–2.24 Å
V ×2 at 0.7739 0.8150 0.7860; neighbours 6 O at 2.10–2.29 Å
P ×2 at 0.3062 0.7961 0.7442; neighbours 4 O at 1.48–1.60 Å
P ×2 at 0.2487 0.8176 0.4682; neighbours 4 O at 1.47–1.62 Å
P ×2 at 0.5845 0.4619 0.7243; neighbours 4 O at 1.48–1.60 Å
H ×2 at 0.3552 0.9808 0.9709; neighbours 1 O at 0.97 Å
H ×2 at 0.8496 0.7823 0.4412; neighbours 1 O at 0.97 Å
H ×2 at 0.3078 0.8589 0.1022; neighbours 1 O at 0.98 Å
H ×2 at 0.9283 0.7321 0.2074; neighbours 1 O at 0.98 Å
H ×2 at 0.6867 0.6992 0.3945; neighbours 1 O at 0.96 Å
H ×2 at 0.8461 0.6591 0.0192; neighbours 1 O at 0.99 Å
H ×2 at 0.6369 0.6163 0.0144; neighbours 1 O at 0.98 Å
H ×2 at 0.0982 0.6431 0.0941; neighbours 1 O at 0.97 Å
O ×2 at 0.4506 0.8638 0.8113; neighbours 1 P at 1.49 Å, 1 V at 2.18 Å
O ×2 at 0.2704 0.9830 0.0624; neighbours 2 H at 0.97 Å, 1 Li at 2.08 Å, 1 V at 2.16 Å
O ×2 at 0.2236 0.9789 0.3727; neighbours 1 P at 1.47 Å, 1 V at 2.10 Å
O ×2 at 0.3514 0.8691 0.5862; neighbours 2 P at 1.60 Å
O ×2 at 0.0909 0.8360 0.8069; neighbours 1 P at 1.48 Å, 1 Li at 2.28 Å, 1 V at 2.29 Å
O ×2 at 0.9832 0.7397 0.1080; neighbours 2 H at 0.97 Å, 1 Li at 2.14 Å
O ×2 at 0.8278 0.7032 0.3758; neighbours 2 H at 0.96 Å, 1 Li at 2.21 Å
O ×2 at 0.7692 0.6199 0.9573; neighbours 2 H at 0.98 Å, 1 V at 2.13 Å
O ×2 at 0.7420 0.5783 0.6729; neighbours 1 P at 1.49 Å, 1 V at 2.24 Å, 1 Li at 2.24 Å
O ×2 at 0.0804 0.7227 0.5321; neighbours 1 P at 1.47 Å, 1 Li at 1.91 Å
O ×2 at 0.4276 0.6662 0.3939; neighbours 2 P at 1.60–1.62 Å
O ×2 at 0.3665 0.5794 0.7343; neighbours 2 P at 1.60 Å
O ×2 at 0.4136 0.6484 0.1440; neighbours 1 P at 1.48 Å
Volume 247.1 Å³ per formula unit, formation energy -1106 kcal/mol